# Relaxed crystal structure (calculated, from a machine-learned potential, ±0.05 eV/atom)

### HoGe
Space group Cmcm (No. 63), 8 atoms in the conventional cell
Cell: a = 4.205 Å, b = 10.567 Å, c = 3.926 Å
Ho ×4 at 0.0000 0.3617 0.7500; neighbours 7 Ge at 2.92–3.16 Å, 10 Ho at 3.52–4.20 Å
Ge ×4 at 0.0000 0.0853 0.7500; neighbours 2 Ge at 2.67 Å, 7 Ho at 2.92–3.16 Å
Volume 43.6 Å³ per formula unit, formation energy −0.975 eV/atom